# Lowest-energy products of mixtures of solids, 0 K (calculated, from a machine-learned potential)

2 CsI + HfI4 ⟶ Cs2HfI6   -18 ± 1.5 kcal/mol
PbS + Ir: no products of lower energy found
2 MgO + 3 Sr ⟶ SrMg2 + 2 SrO   -3 ± 3 kcal/mol
TbI3 + ZrI4: no products of lower energy found